Relaxed crystal structure (computed, from a machine-learned potential, ±0.03 eV per atom)

LaAlN6O24
Space group P2_13 (No. 198), 128 atoms in the conventional cell
Cell: a = 12.358 Å
La ×4 at 0.8091 0.1909 0.6909
Al ×4 at 0.7605 0.7605 0.7605
N ×12 at 0.8435 0.4130 0.8785
N ×12 at 0.9802 0.1007 0.8298
O ×12 at 0.8140 0.3829 0.7891
O ×12 at 0.9368 0.4473 0.8947
O ×12 at 0.7148 0.5863 0.4597
O ×12 at 0.9237 0.0417 0.7660
O ×12 at 0.7989 0.3316 0.5458
O ×12 at 0.0535 0.0649 0.8827
O ×12 at 0.6760 0.8292 0.8606
O ×12 at 0.7972 0.7727 0.6166
Volume 471.8 Å³ per formula unit, formation energy -14.11 eV per formula unit

---

Relaxed crystal structure (±0.05 eV/atom)

PbYb3H2
Space group Cmcm (No. 63), 24 atoms in the conventional cell
Cell: a = 8.781 Å, b = 11.162 Å, c = 5.256 Å
Yb ×4 at 0.0000 0.6103 0.7500
Yb ×8 at 0.2029 0.8881 0.7500
H ×8 at 0.6507 0.0000 0.5000
Pb ×4 at 0.0000 0.1906 0.7500
Volume 128.8 Å³ per formula unit, formation energy -0.627 eV/atom